Relaxed crystal structure (computed, ±0.7 kcal/mol per atom)

NaMg2S3O12
Space group C2/c (No. 15), 72 atoms in the conventional cell
Cell: a = 14.575 Å, b = 8.747 Å, c = 8.892 Å, β = 124.39 °
Na ×4 at 0.7500 0.2500 0.5000; neighbours 6 O at 2.41–2.46 Å
Mg ×8 at 0.8935 0.2705 0.9466; neighbours 6 O at 1.95–2.33 Å
S ×8 at 0.1519 0.5996 0.7483; neighbours 4 O at 1.46–1.47 Å
S ×4 at 0.0000 0.0249 0.7500; neighbours 4 O at 1.43–1.50 Å
O ×8 at 0.9254 0.1433 0.7495; neighbours 1 S at 1.50 Å, 1 Mg at 2.33 Å, 1 Na at 2.43 Å
O ×8 at 0.2525 0.1648 0.7449; neighbours 1 S at 1.47 Å, 1 Mg at 2.05 Å, 1 Na at 2.41 Å
O ×8 at 0.1571 0.4315 0.7448; neighbours 1 S at 1.47 Å, 1 Mg at 2.00 Å, 1 Na at 2.46 Å
O ×8 at 0.4493 0.1570 0.9165; neighbours 1 S at 1.46 Å, 1 Mg at 2.00 Å
O ×8 at 0.4421 0.4378 0.5850; neighbours 1 S at 1.43 Å, 1 Mg at 2.09 Å
O ×8 at 0.8424 0.6415 0.5881; neighbours 1 S at 1.46 Å, 1 Mg at 1.95 Å
Volume 233.9 Å³ per formula unit, formation energy -828 kcal/mol